Crystal structure (computed, machine-learned potential, ±3 kJ/mol per atom)

CaMn2P2O9
Space group Pnma (No. 62), 56 atoms in the conventional cell
Cell: a = 14.142 Å, b = 6.348 Å, c = 7.285 Å
Ca ×4 at 0.7828 0.2500 0.4020; neighbours 7 O at 2.30–2.73 Å
Mn ×4 at 0.8815 0.2500 0.8569; neighbours 6 O at 1.84–2.39 Å
Mn ×4 at 0.0000 0.0000 0.5000; neighbours 6 O at 1.93–2.18 Å
P ×4 at 0.9313 0.7500 0.8842; neighbours 4 O at 1.51–1.54 Å
P ×4 at 0.6905 0.2500 0.9113; neighbours 4 O at 1.52–1.57 Å
O ×8 at 0.3719 0.5535 0.0994; neighbours 1 P at 1.53 Å, 1 Mn at 1.98 Å, 1 Ca at 2.30 Å
O ×4 at 0.4842 0.7500 0.7979; neighbours 1 P at 1.52 Å, 2 Mn at 2.18 Å
O ×4 at 0.9452 0.2500 0.6056; neighbours 3 Mn at 1.93–2.04 Å, 1 Ca at 2.73 Å
O ×4 at 0.7589 0.2500 0.7423; neighbours 1 P at 1.57 Å, 1 Mn at 1.92 Å, 1 Ca at 2.50 Å
O ×8 at 0.3645 0.9411 0.6053; neighbours 1 P at 1.54 Å, 1 Mn at 1.99 Å, 1 Ca at 2.41 Å
O ×4 at 0.0014 0.2500 0.9544; neighbours 1 P at 1.51 Å, 1 Mn at 1.84 Å
O ×4 at 0.7439 0.7500 0.5761; neighbours 1 P at 1.52 Å, 1 Mn at 2.39 Å, 1 Ca at 2.40 Å
Volume 163.5 Å³ per formula unit, formation energy -3519 kJ/mol